Crystal structures of LiBaAl3H2P2O14 (computed, from a machine-learned potential, ±15 kJ/mol)

1) P1, 261.3 Å³ per formula unit, relative energy 40.0 kJ/mol
   Ba: 13 O at 2.57–3.58 Å
   Li: 4 O at 1.83–2.26 Å
   Al: 6 O at 1.82–2.03 Å
   P: 4 O at 1.48–1.58 Å
   H: 1 O at 0.97 Å
   O: 0 to 1 P at 1.48–1.58 Å, 0 to 1 Li at 1.83–2.26 Å, 0 to 1 Ba at 2.57–3.58 Å, 0 to 2 Al at 1.82–2.03 Å, 0 to 1 H at 0.97 Å, 0 to 1 O at 1.52 Å
2) Cm, 255.6 Å³ per formula unit, relative energy 0.0 kJ/mol
   Ba: 12 O at 2.66–3.61 Å
   Li: 4 O at 1.86–2.19 Å
   Al: 6 O at 1.83–1.94 Å
   P: 4 O at 1.48–1.58 Å
   H: 1 O at 0.97 Å
   O: 0 to 1 P at 1.48–1.58 Å, 0 to 1 Li at 1.86–2.19 Å, 0 to 2 Al at 1.83–1.94 Å, 0 to 1 Ba at 2.66–3.61 Å, 0 to 1 H at 0.97 Å, 0 to 1 O at 1.52 Å
3) Cm, 269.2 Å³ per formula unit, relative energy 437.2 kJ/mol
   Ba: 12 O at 2.64–3.64 Å
   Li: 6 O at 1.72–1.98 Å, 1 P at 1.96 Å
   Al: 6 O at 1.81–2.15 Å
   P: 4 O at 1.47–1.59 Å, 0 to 1 Li at 1.96 Å
   H: 1 O at 0.99 Å
   O: 0 to 1 P at 1.47–1.59 Å, 0 to 2 Al at 1.81–2.15 Å, 0 to 1 Ba at 2.64–3.64 Å, 0 to 1 Li at 1.72–1.98 Å, 0 to 1 H at 0.99 Å, 0 to 1 O at 1.52–1.57 Å
4) Cm, 262.0 Å³ per formula unit, relative energy 11.4 kJ/mol
   Ba: 11 O at 2.66–3.49 Å
   Li: 4 O at 1.76–2.25 Å
   Al: 6 O at 1.82–1.91 Å
   P: 4 O at 1.48–1.58 Å
   H: 1 O at 0.97 Å
   O: 0 to 1 P at 1.48–1.58 Å, 0 to 1 Li at 1.76–2.25 Å, 0 to 2 Al at 1.82–1.91 Å, 0 to 1 Ba at 2.66–3.49 Å, 0 to 1 H at 0.97 Å, 0 to 1 O at 1.51 Å

Crystal structures of LiBaB9O15 (±7 meV/atom)

a) R3c, 293.8 Å³ per formula unit, energy above the lowest 0 meV/atom
   Ba: 12 O at 2.90–3.05 Å
   Li: 3 O at 1.88 Å
   B: 3 to 4 O at 1.35–1.47 Å
   O: 2 B at 1.35–1.47 Å, 0 to 1 Ba at 2.90–3.05 Å, 0 to 1 Li at 1.88 Å
b) R-3c, 293.8 Å³ per formula unit, energy above the lowest 0 meV/atom
   Ba: 12 O at 2.90–3.03 Å
   Li: 3 O at 1.88 Å
   B: 3 to 4 O at 1.35–1.47 Å
   O: 2 B at 1.35–1.47 Å, 0 to 1 Ba at 2.90–3.03 Å, 0 to 1 Li at 1.88 Å

Crystal structures of LiBaCu2YO5 (±6 kJ/mol)

A) Cm, 124.8 Å³ per formula unit, relative energy 0.0 kJ/mol; a = 17.511 Å, b = 3.819 Å, c = 3.819 Å, β = 102.2 °
   Ba: 8 O at 2.73–2.94 Å
   Li: 5 O at 1.83–2.31 Å
   Y: 8 O at 2.32–2.47 Å
   Cu: 4 to 5 O at 1.91–2.26 Å
   O: 1 to 2 Cu at 1.91–2.26 Å, 0 to 2 Li at 1.83–2.31 Å, 0 to 2 Y at 2.32–2.47 Å, 0 to 4 Ba at 2.73–2.94 Å
B) Cm, 146.4 Å³ per formula unit, relative energy 41.4 kJ/mol; a = 17.445 Å, b = 4.155 Å, c = 4.156 Å, β = 103.6 °
   Ba: 8 O at 2.81–2.95 Å
   Li: 4 O at 2.13–2.16 Å
   Y: 6 O at 2.14–2.33 Å
   Cu: 4 O at 1.84–2.08 Å
   O: 1 to 2 Cu at 1.84–2.08 Å, 0 to 2 Li at 2.13–2.16 Å, 0 to 2 Y at 2.14–2.33 Å, 0 to 4 Ba at 2.81–2.95 Å
C) P4mm, 143.6 Å³ per formula unit, relative energy 112.0 kJ/mol; a = 3.804 Å, c = 9.925 Å
   Ba: 8 O at 2.70–3.04 Å
   Li: 4 O at 2.10 Å
   Y: 8 O at 2.26–2.57 Å
   Cu: 4 to 5 O at 1.91–2.16 Å
   O: 1 to 2 Cu at 1.91–2.16 Å, 0 to 2 Li at 2.10 Å, 0 to 2 Y at 2.26–2.57 Å, 0 to 4 Ba at 2.70–3.04 Å